Lowest-energy products of mixtures of solids, 0 K (computed, from a machine-learned potential)

K2O + Ba = 2 K + BaO   -48 ± 1.8 kcal/mol
2 YbCl3 + 2 Sm = Yb + 2 SmCl2 + YbCl2   -123 ± 5 kcal/mol
20 NdBr3 + 6 Pr = 5 Nd4Br9 + 3 Pr2Br5   -90 ± 18 kcal/mol
RbI + LuI3: no products of lower energy found

---

Al2S3 + SnS: no products of lower energy found
3 TlF + Pr -> 3 Tl + PrF3   -7.49 ± 0.14 eV
LuCl3 + Ce -> Lu + CeCl3   -1.09 ± 0.1 eV
Nd2Se3 + Ce2Se3: no products of lower energy found
AlN + LuN: no products of lower energy found
NbCl5 + PmCl3: no products of lower energy found
2 DyBr3 + 2 Eu -> Dy + DyBr2 + 2 EuBr2   -4.04 ± 0.2 eV
6 K2Te + PtTe2 -> 2 K5Te3 + K2PtTe2   -0.22 ± 0.6 eV

---

TlI + BaI2: no products of lower energy found
PbTe + Dy2Te3: no products of lower energy found
TbCl3 + SbCl3: no products of lower energy found
HoN + Ta: no products of lower energy found
Yb2O3 + Y2O3: no products of lower energy found
CsBr + CdBr2 = CsCdBr3   -0.21 ± 0.04 eV
BeI2 + Cd: no products of lower energy found
NdI3 + InI3: no products of lower energy found